Crystal structures (calculated, ±0.05 eV per atom)

### Ce4Bi3
Space group I-43d (No. 220), 28 atoms in the conventional cell
Cell: a = 9.633 Å
Ce ×16 at 0.9281 0.0719 0.5719; neighbours 6 Bi at 3.22–3.46 Å, 11 Ce at 3.70–4.61 Å
Bi ×12 at 0.2500 0.8750 0.0000; neighbours 8 Ce at 3.22–3.46 Å
Volume 223.5 Å³ per formula unit, formation energy -7.48 eV per formula unit

### CeBi
Space group Fm-3m (No. 225), 8 atoms in the conventional cell
Cell: a = 6.493 Å
Ce ×4 at 0.5000 0.5000 0.0000; neighbours 6 Bi at 3.25 Å, 12 Ce at 4.59 Å
Bi ×4 at 0.0000 0.0000 0.5000; neighbours 6 Ce at 3.25 Å
Volume 68.4 Å³ per formula unit, formation energy -2.42 eV per formula unit

### Ce2Bi
Space group I4/mmm (No. 139), 12 atoms in the conventional cell
Cell: a = 4.566 Å, c = 18.099 Å
Ce ×4 at 0.0000 0.5000 0.5000; neighbours 12 Ce at 3.23–4.57 Å, 4 Bi at 3.39 Å
Ce ×4 at 0.0000 0.0000 0.6785; neighbours 5 Bi at 3.31 Å, 12 Ce at 3.96–4.57 Å
Bi ×4 at 0.0000 0.0000 0.8614; neighbours 9 Ce at 3.31–3.39 Å
Volume 94.3 Å³ per formula unit, formation energy -2.63 eV per formula unit

### Ce5Bi3
Space group P6_3/mcm (No. 193), 16 atoms in the conventional cell
Cell: a = 9.499 Å, c = 6.536 Å
Ce ×4 at 0.6667 0.3333 0.0000; neighbours 8 Ce at 3.27–3.98 Å, 6 Bi at 3.37 Å
Ce ×6 at 0.7495 0.7495 0.7500; neighbours 5 Bi at 3.22–3.51 Å, 10 Ce at 3.98–4.12 Å
Bi ×6 at 0.3862 0.3862 0.7500; neighbours 9 Ce at 3.22–3.51 Å
Volume 255.4 Å³ per formula unit, formation energy -7.78 eV per formula unit

### CeBi
Space group P4/mmm (No. 123), 2 atoms in the conventional cell
Cell: a = 4.164 Å, c = 3.471 Å
Ce ×1 at 0.5000 0.5000 0.5000; neighbours 8 Bi at 3.42 Å, 6 Ce at 3.47–4.16 Å
Bi ×1 at 0.0000 0.0000 0.0000; neighbours 8 Ce at 3.42 Å, 2 Bi at 3.47 Å
Volume 60.2 Å³ per formula unit, formation energy -2.01 eV per formula unit

### Ce5CuBi3
Space group P6_3/mcm (No. 193), 18 atoms in the conventional cell
Cell: a = 9.612 Å, c = 6.542 Å
Ce ×4 at 0.6667 0.3333 0.0000; neighbours 8 Ce at 3.27–3.95 Å, 6 Bi at 3.41 Å
Ce ×6 at 0.7378 0.7378 0.7500; neighbours 2 Cu at 3.00 Å, 5 Bi at 3.25–3.47 Å, 10 Ce at 3.95–4.36 Å
Cu ×2 at 0.0000 0.0000 0.0000; neighbours 6 Ce at 3.00 Å, 2 Cu at 3.27 Å
Bi ×6 at 0.3821 0.3821 0.7500; neighbours 9 Ce at 3.25–3.47 Å
Volume 261.7 Å³ per formula unit, formation energy -8.01 eV per formula unit

### CeGeBi2
Space group I4/mmm (No. 139), 16 atoms in the conventional cell
Cell: a = 4.568 Å, c = 20.528 Å
Ce ×4 at 0.5000 0.5000 0.6227; neighbours 4 Ge at 3.23 Å, 8 Bi at 3.40–3.47 Å, 5 Ce at 4.57–5.04 Å
Ge ×4 at 0.5000 0.5000 0.8802; neighbours 4 Ce at 3.23 Å
Bi ×4 at 0.5000 0.0000 0.7500; neighbours 4 Bi at 3.23 Å, 4 Ce at 3.47 Å
Bi ×4 at 0.0000 0.5000 0.0000; neighbours 4 Bi at 3.23 Å, 4 Ce at 3.40 Å
Volume 107.1 Å³ per formula unit, formation energy -2.00 eV per formula unit

### Ce5GeBi2
Space group Pnma (No. 62), 32 atoms in the conventional cell
Cell: a = 12.432 Å, b = 9.588 Å, c = 8.193 Å
Ce ×8 at 0.5596 0.5475 0.3142; neighbours 2 Ge at 3.00–3.14 Å, 3 Bi at 3.45–3.56 Å, 10 Ce at 3.49–4.46 Å
Ce ×4 at 0.5021 0.7500 0.9719; neighbours 1 Ge at 3.15 Å, 4 Bi at 3.30 Å, 10 Ce at 3.49–4.82 Å
Ce ×4 at 0.7159 0.7500 0.6658; neighbours 2 Ge at 3.02–3.83 Å, 4 Bi at 3.30–3.33 Å, 12 Ce at 3.65–4.80 Å
Ce ×4 at 0.7927 0.7500 0.1395; neighbours 1 Ge at 2.97 Å, 4 Bi at 3.33–3.36 Å, 12 Ce at 3.77–4.80 Å
Ge ×4 at 0.9781 0.7500 0.9107; neighbours 8 Ce at 2.97–3.83 Å
Bi ×8 at 0.8246 0.5091 0.4291; neighbours 9 Ce at 3.30–3.56 Å
Volume 244.2 Å³ per formula unit, formation energy -7.40 eV per formula unit

* * *

Crystal structure (±0.03 eV/atom)

NaSrCeBiO6
Space group F-43m (No. 216), 40 atoms in the conventional cell
Cell: a = 8.471 Å
Na ×4 at 0.2500 0.7500 0.7500; neighbours 12 O at 3.00 Å
Sr ×4 at 0.2500 0.7500 0.2500; neighbours 12 O at 3.00 Å
Ce ×4 at 0.0000 0.0000 0.5000; neighbours 6 O at 2.18 Å
Bi ×4 at 0.0000 0.5000 0.5000; neighbours 6 O at 2.06 Å
O ×24 at 0.2429 0.5000 0.5000; neighbours 1 Bi at 2.06 Å, 1 Ce at 2.18 Å, 2 Na at 3.00 Å, 2 Sr at 3.00 Å
Volume 152.0 Å³ per formula unit, formation energy -2.332 eV/atom
Same arrangement of atoms: SrEuZrSbO6, BaSmEuWO6, SrEuCrZrO6, SrCaDyVO6